# Relaxed crystal structure (computed, ±5 kJ/mol per atom)

K6Na4Tl13
Space group Im-3 (No. 204), 46 atoms in the conventional cell
Cell: a = 11.325 Å
K ×12 at 0.5000 0.0000 0.6706
Na ×8 at 0.7500 0.7500 0.7500
Tl ×24 at 0.6427 0.7429 0.5000
Tl ×2 at 0.5000 0.5000 0.5000
Volume 726.3 Å³ per formula unit, formation energy -385 kJ/mol